XRhSi2, X = Ce, Pr, Nd and Sm, space group Cmcm (No. 63) (computed, from a machine-learned potential, ±5 kJ/mol per atom)

compound,a (Å),b (Å),c (Å),X–Si distance (Å),formation energy from the elements (kJ/mol)
CeRhSi2,4.242,16.740,4.146,3.17,-383
PrRhSi2,4.244,16.742,4.130,3.16,-372
NdRhSi2,4.222,16.717,4.120,3.15,-371
SmRhSi2,4.185,16.681,4.099,3.13,-367


Crystal structures

### SmRhIn5
Space group P4/mmm (No. 123), 7 atoms in the conventional cell
Cell: a = 4.582 Å, c = 7.419 Å
Sm ×1 at 0.5000 0.5000 0.0000
In ×4 at 0.5000 0.0000 0.3022
In ×1 at 0.0000 0.0000 0.0000
Rh ×1 at 0.5000 0.5000 0.5000
Volume 155.8 Å³ per formula unit, formation energy -392 kJ/mol

---

### CuPbBi5S9
Space group Pnma (No. 62), 64 atoms in the conventional cell
Cell: a = 11.407 Å, b = 3.976 Å, c = 33.389 Å
Cu ×4 at 0.2794 0.2500 0.2382
Bi ×4 at 0.6483 0.2500 0.8454
Bi ×4 at 0.3436 0.7500 0.4869
Bi ×4 at 0.0071 0.7500 0.8917
Bi ×4 at 0.0209 0.7500 0.5562
Bi ×4 at 0.0255 0.7500 0.2294
Pb ×4 at 0.1804 0.2500 0.3344
S ×4 at 0.0531 0.7500 0.3809
S ×4 at 0.9620 0.2500 0.2918
S ×4 at 0.7127 0.7500 0.8974
S ×4 at 0.7746 0.2500 0.7309
S ×4 at 0.1291 0.2500 0.5178
S ×4 at 0.0533 0.7500 0.0422
S ×4 at 0.3709 0.7500 0.6872
S ×4 at 0.2921 0.2500 0.4333
S ×4 at 0.3904 0.7500 0.3516
Volume 378.6 Å³ per formula unit, formation energy -507 kJ/mol


SmRh2Si2
Space group I4/mmm (No. 139), 10 atoms in the conventional cell
Cell: a = 4.049 Å, c = 9.993 Å
Sm ×2 at 0.0000 0.0000 0.0000; neighbours 10 Si at 3.12–3.76 Å, 8 Rh at 3.22 Å, 4 Sm at 4.05 Å
Si ×4 at 0.5000 0.5000 0.1238; neighbours 4 Rh at 2.38 Å, 1 Si at 2.47 Å, 5 Sm at 3.12–3.76 Å
Rh ×4 at 0.0000 0.5000 0.2500; neighbours 4 Si at 2.38 Å, 4 Rh at 2.86 Å, 4 Sm at 3.22 Å
Volume 81.9 Å³ per formula unit, formation energy -542 kJ/mol

Sm2Rh3Si5
Space group Ibam (No. 72), 40 atoms in the conventional cell
Cell: a = 9.830 Å, b = 11.669 Å, c = 5.720 Å
Sm ×8 at 0.7318 0.3678 0.0000; neighbours 10 Si at 2.97–3.19 Å, 7 Rh at 3.10–3.40 Å, 4 Sm at 3.98–4.21 Å
Si ×8 at 0.0000 0.2791 0.7500; neighbours 3 Rh at 2.41–2.58 Å, 2 Si at 2.51 Å, 4 Sm at 3.17–3.19 Å
Si ×8 at 0.1578 0.6044 0.5000; neighbours 3 Rh at 2.35–2.44 Å, 2 Si at 2.51 Å, 4 Sm at 2.97–3.16 Å
Si ×4 at 0.0000 0.0000 0.7500; neighbours 4 Rh at 2.41 Å, 4 Sm at 3.10 Å
Rh ×8 at 0.8932 0.1396 0.0000; neighbours 5 Si at 2.35–2.41 Å, 5 Sm at 3.10–3.40 Å, 2 Rh at 3.55 Å
Rh ×4 at 0.0000 0.5000 0.2500; neighbours 6 Si at 2.44–2.58 Å, 2 Rh at 2.86 Å, 4 Sm at 3.37 Å
Volume 164.0 Å³ per formula unit, formation energy -951 kJ/mol

SmRhSi3
Space group I4mm (No. 107), 10 atoms in the conventional cell
Cell: a = 4.165 Å, c = 9.758 Å
Sm ×2 at 0.5000 0.5000 0.4988; neighbours 12 Si at 3.06–3.32 Å, 5 Rh at 3.31–3.37 Å, 4 Sm at 4.17 Å
Si ×2 at 0.0000 0.0000 0.4151; neighbours 1 Rh at 2.32 Å, 4 Si at 2.56 Å, 4 Sm at 3.06 Å
Si ×4 at 0.5000 0.0000 0.2633; neighbours 2 Rh at 2.34 Å, 2 Si at 2.56 Å, 4 Sm at 3.10–3.32 Å
Rh ×2 at 0.5000 0.5000 0.1534; neighbours 5 Si at 2.32–2.34 Å, 5 Sm at 3.31–3.37 Å
Volume 84.6 Å³ per formula unit, formation energy -395 kJ/mol


Polymorphs of SmRh5Ge3 (±1.4 kcal/mol)

a) P6_3/m, 141.0 Å³ per formula unit, energy above the lowest 7.2 kcal/mol
   Sm: 6 Ge at 3.05–3.15 Å, 12 Rh at 3.07–3.70 Å, 2 Sm at 3.89 Å
   Ge: 6 to 7 Rh at 2.40–2.57 Å, 2 Sm at 3.05–3.15 Å, 0 to 2 Ge at 2.81–2.84 Å
   Rh: 2 to 5 Ge at 2.40–2.57 Å, 5 to 9 Rh at 2.66–3.28 Å, 1 to 3 Sm at 3.07–3.70 Å

b) P6_3/m, 140.7 Å³ per formula unit, energy above the lowest 0.0 kcal/mol
   Sm: 6 Ge at 3.07–3.13 Å, 12 Rh at 3.10–3.71 Å, 2 Sm at 3.92 Å
   Ge: 6 to 7 Rh at 2.39–2.59 Å, 0 to 2 Ge at 2.84 Å, 2 Sm at 3.07–3.13 Å
   Rh: 3 to 5 Ge at 2.39–2.59 Å, 5 to 9 Rh at 2.71–3.25 Å, 1 to 3 Sm at 3.10–3.71 Å


Polymorphs of TiRhSn (±7 meV/atom)

1) F-43m, 57.0 Å³ per formula unit, energy above the lowest 0 meV/atom
   Ti: 4 Rh at 2.65 Å, 6 Sn at 3.06 Å
   Sn: 4 Rh at 2.65 Å, 6 Ti at 3.06 Å
   Rh: 4 Ti at 2.65 Å, 4 Sn at 2.65 Å

2) F-43m, 58.2 Å³ per formula unit, energy above the lowest 501 meV/atom
   Ti: 4 Sn at 2.66 Å, 4 Rh at 2.66 Å
   Sn: 4 Ti at 2.66 Å, 6 Rh at 3.08 Å
   Rh: 4 Ti at 2.66 Å, 6 Sn at 3.08 Å


Polymorphs of CrRh2Sn (±0.6 kcal/mol)

A) Fm-3m, 60.0 Å³ per formula unit, energy above the lowest 3.3 kcal/mol; a = 6.214 Å
   Cr (0.000, 0.500, 0.000): 8 Rh at 2.69 Å, 6 Sn at 3.11 Å
   Sn (0.000, 0.500, 0.500): 8 Rh at 2.69 Å, 6 Cr at 3.11 Å
   Rh (0.750, 0.250, 0.750): 4 Sn at 2.69 Å, 4 Cr at 2.69 Å, 6 Rh at 3.11 Å
B) I4/mmm, 59.3 Å³ per formula unit, energy above the lowest 0.0 kcal/mol; a = 4.076 Å, c = 7.135 Å
   Cr (0.000, 0.000, 0.000): 8 Rh at 2.71 Å, 4 Sn at 2.88 Å
   Sn (0.500, 0.500, 0.000): 8 Rh at 2.71 Å, 4 Cr at 2.88 Å
   Rh (0.000, 0.500, 0.250): 4 Cr at 2.71 Å, 4 Sn at 2.71 Å, 4 Rh at 2.88 Å


Crystal structure (±1.2 kcal/mol per atom)

### VRh2Sn
Space group Fm-3m (No. 225), 16 atoms in the conventional cell
Cell: a = 6.230 Å
V ×4 at 0.5000 0.0000 0.0000; neighbours 8 Rh at 2.70 Å, 6 Sn at 3.12 Å
Sn ×4 at 0.0000 0.5000 0.5000; neighbours 8 Rh at 2.70 Å, 6 V at 3.12 Å
Rh ×8 at 0.7500 0.7500 0.2500; neighbours 4 Sn at 2.70 Å, 4 V at 2.70 Å, 6 Rh at 3.12 Å
Volume 60.5 Å³ per formula unit, formation energy -36 kcal/mol


TRh2Sn4, T = La, Ce, Pr, Nd and Sm, space group Pnma (No. 62) (±5 kJ/mol per atom)

compound  a (Å)   b (Å)  c (Å)  volume per formula unit (Å³)  T–Sn distance (Å)  formation energy from the elements (kJ/mol)
LaRh2Sn4  18.430  4.502  7.097  147.2                         3.16               -498
CeRh2Sn4  18.331  4.463  7.089  145.0                         3.14               -501
PrRh2Sn4  18.319  4.460  7.085  144.7                         3.14               -503
NdRh2Sn4  18.297  4.446  7.088  144.2                         3.13               -498
SmRh2Sn4  18.259  4.424  7.093  143.2                         3.11               -490


Polymorphs of Rh2ZnSn (±3 kJ/mol)

1) Fm-3m, 58.9 Å³ per formula unit, relative energy 0.0 kJ/mol; a = 6.175 Å
   Zn (0.000, 0.000, 0.000): 8 Rh at 2.67 Å, 6 Sn at 3.09 Å
   Sn (0.500, 0.500, 0.500): 8 Rh at 2.67 Å, 6 Zn at 3.09 Å
   Rh (0.250, 0.750, 0.750): 4 Sn at 2.67 Å, 4 Zn at 2.67 Å, 6 Rh at 3.09 Å

2) P4/mmm, 59.1 Å³ per formula unit, relative energy 14.5 kJ/mol; a = 4.258 Å, c = 3.261 Å
   Zn (0.500, 0.500, 0.500): 8 Rh at 2.68 Å, 4 Sn at 3.01 Å
   Sn (0.000, 0.000, 0.500): 8 Rh at 2.68 Å, 4 Zn at 3.01 Å, 2 Sn at 3.26 Å
   Rh (0.500, 0.000, 0.000): 4 Zn at 2.68 Å, 4 Sn at 2.68 Å, 6 Rh at 3.01–3.26 Å


Polymorphs of FeRh2Sn (±7 meV/atom)

A) I4/mmm, 58.8 Å³ per formula unit, relative energy 0 meV/atom; a = 4.120 Å, c = 6.929 Å
   Fe (0.500, 0.500, 0.500): 8 Rh at 2.69 Å, 6 Sn at 2.91–3.46 Å
   Sn (0.500, 0.500, 0.000): 8 Rh at 2.69 Å, 6 Fe at 2.91–3.46 Å
   Rh (0.000, 0.500, 0.750): 4 Fe at 2.69 Å, 4 Sn at 2.69 Å, 6 Rh at 2.91–3.46 Å

B) Fm-3m, 59.0 Å³ per formula unit, relative energy 33 meV/atom; a = 6.180 Å
   Fe (0.500, 0.500, 0.000): 8 Rh at 2.68 Å, 6 Sn at 3.09 Å
   Sn (0.500, 0.000, 0.000): 8 Rh at 2.68 Å, 6 Fe at 3.09 Å
   Rh (0.250, 0.250, 0.250): 4 Sn at 2.68 Å, 4 Fe at 2.68 Å, 6 Rh at 3.09 Å